Relaxed crystal structure (computed, from a machine-learned potential, ±5 kJ/mol per atom)

TmNiPb
Space group Pnma (No. 62), 12 atoms in the conventional cell
Cell: a = 7.016 Å, b = 4.486 Å, c = 7.643 Å
Tm ×4 at 0.5101 0.7500 0.2913
Ni ×4 at 0.7981 0.7500 0.5803
Pb ×4 at 0.7003 0.7500 0.9109
Volume 60.1 Å³ per formula unit, formation energy -167 kJ/mol